Relaxed crystal structure (calculated, ±0.7 kcal/mol per atom)

Li5Ta12O32
Space group P2_1/m (No. 11), 98 atoms in the conventional cell
Cell: a = 7.711 Å, b = 16.729 Å, c = 8.890 Å, β = 90.15 °
Li ×4 at 0.7496 0.4669 0.0873; neighbours 4 O at 1.93–2.28 Å
Li ×4 at 0.2532 0.5853 0.4036; neighbours 4 O at 2.16–2.36 Å
Li ×2 at 0.7485 0.7500 0.0580; neighbours 5 O at 1.84–2.02 Å
Ta ×4 at 0.5035 0.5621 0.6851; neighbours 6 O at 1.94–2.13 Å
Ta ×4 at 0.9971 0.5622 0.6845; neighbours 6 O at 1.94–2.13 Å
Ta ×4 at 0.0001 0.6280 0.1105; neighbours 6 O at 1.90–2.10 Å
Ta ×4 at 0.4963 0.6283 0.1102; neighbours 6 O at 1.91–2.10 Å
Ta ×2 at 0.4929 0.7500 0.8153; neighbours 7 O at 1.89–2.11 Å
Ta ×2 at 0.0235 0.7500 0.4479; neighbours 6 O at 1.82–2.10 Å
Ta ×2 at 0.5218 0.7500 0.4429; neighbours 6 O at 1.84–2.10 Å
Ta ×2 at 0.9938 0.7500 0.8170; neighbours 7 O at 1.90–2.11 Å
O ×2 at 0.0000 0.5000 0.5000; neighbours 2 Ta at 1.94 Å
O ×2 at 0.5000 0.5000 0.5000; neighbours 2 Ta at 1.95 Å
O ×4 at 0.9562 0.5192 0.1599; neighbours 2 Ta at 1.90–1.97 Å, 1 Li at 1.93 Å
O ×4 at 0.5429 0.5195 0.1602; neighbours 2 Ta at 1.91–1.97 Å, 1 Li at 1.93 Å
O ×4 at 0.7502 0.5397 0.6990; neighbours 2 Ta at 1.94 Å, 1 Li at 2.28 Å
O ×4 at 0.2502 0.5743 0.6678; neighbours 2 Ta at 1.97 Å, 2 Li at 2.28–2.36 Å
O ×4 at 0.2498 0.6045 0.0866; neighbours 2 Ta at 1.95–1.98 Å, 1 Li at 1.95 Å
O ×4 at 0.9989 0.6321 0.8849; neighbours 3 Ta at 2.01–2.13 Å
O ×4 at 0.5002 0.6323 0.8843; neighbours 3 Ta at 2.01–2.13 Å
O ×4 at 0.7494 0.6443 0.1150; neighbours 1 Li at 1.84 Å, 2 Ta at 1.95–1.97 Å
O ×4 at 0.4569 0.6607 0.3162; neighbours 2 Ta at 1.93 Å, 1 Li at 2.16 Å
O ×4 at 0.0468 0.6590 0.3158; neighbours 2 Ta at 1.93 Å, 1 Li at 2.16 Å
O ×4 at 0.9701 0.6761 0.6260; neighbours 3 Ta at 1.99–2.11 Å
O ×4 at 0.5302 0.6762 0.6255; neighbours 3 Ta at 1.99–2.11 Å
O ×2 at 0.0102 0.7500 0.0533; neighbours 1 Li at 2.02 Å, 3 Ta at 2.10 Å
O ×2 at 0.7486 0.7500 0.8409; neighbours 2 Ta at 1.90–1.98 Å, 1 Li at 1.93 Å
O ×2 at 0.4875 0.7500 0.0523; neighbours 1 Li at 2.01 Å, 3 Ta at 2.10 Å
O ×2 at 0.2554 0.7500 0.4890; neighbours 2 Ta at 1.82–2.10 Å
O ×2 at 0.2484 0.7500 0.8046; neighbours 2 Ta at 1.89–1.97 Å
O ×2 at 0.7561 0.7500 0.4040; neighbours 2 Ta at 1.84–2.10 Å
Volume 573.4 Å³ per formula unit, formation energy -3354 kcal/mol